# Crystal structures (calculated, from a machine-learned potential, ±0.03 eV/atom)

### Bi4Ge3O12
Space group I-43d (No. 220), 76 atoms in the conventional cell
Cell: a = 10.481 Å
Ge ×12; neighbours 4 O at 1.75 Å
Bi ×16; neighbours 6 O at 2.15–2.60 Å
O ×48; neighbours 1 Ge at 1.75 Å, 2 Bi at 2.15–2.60 Å
Volume 287.8 Å³ per formula unit, formation energy -1.612 eV/atom

### Bi2Ge2O7
Space group Cc (No. 9), 44 atoms in the conventional cell
Cell: a = 10.077 Å, b = 9.924 Å, c = 7.206 Å, β = 133.93 °
Ge ×4; neighbours 6 O at 1.86–1.98 Å
Ge ×4; neighbours 6 O at 1.87–1.95 Å
Bi ×4; neighbours 7 O at 2.05–2.88 Å
Bi ×4; neighbours 7 O at 2.16–2.90 Å
O ×4; neighbours 4 Bi at 2.05–2.53 Å
O ×4; neighbours 2 Ge at 1.86 Å, 1 Bi at 2.38 Å
O ×4; neighbours 2 Ge at 1.90–1.91 Å, 1 Bi at 2.21 Å
O ×4; neighbours 2 Ge at 1.92–1.95 Å, 2 Bi at 2.29–2.76 Å
O ×4; neighbours 2 Ge at 1.92 Å, 2 Bi at 2.37–2.90 Å
O ×4; neighbours 2 Ge at 1.93 Å, 2 Bi at 2.22–2.88 Å
O ×4; neighbours 2 Ge at 1.93–1.98 Å, 2 Bi at 2.38–2.72 Å
Volume 129.7 Å³ per formula unit, formation energy -1.587 eV/atom

### Bi2GeO5
Space group Cmc2_1 (No. 36), 32 atoms in the conventional cell
Cell: a = 15.645 Å, b = 5.470 Å, c = 5.357 Å
Ge ×4; neighbours 4 O at 1.73–1.79 Å
Bi ×8; neighbours 6 O at 2.14–2.58 Å
O ×8; neighbours 4 Bi at 2.14–2.58 Å
O ×8; neighbours 1 Ge at 1.73 Å, 2 Bi at 2.43–2.48 Å
O ×4; neighbours 2 Ge at 1.78 Å
Volume 114.6 Å³ per formula unit, formation energy -1.523 eV/atom

### BiGe2O6
Space group P-1 (No. 2), 36 atoms in the conventional cell
Cell: a = 5.592 Å, b = 9.646 Å, c = 9.673 Å, α = 87.36 °, β = 87.21 °, γ = 77.16 °
Ge ×2; neighbours 4 O at 1.71–1.77 Å
Ge ×2; neighbours 4 O at 1.74–1.76 Å
Ge ×2; neighbours 4 O at 1.72–1.78 Å
Ge ×2; neighbours 4 O at 1.73–1.76 Å
Bi ×2; neighbours 6 O at 2.09–2.77 Å
Bi ×2; neighbours 6 O at 2.04–2.21 Å
O ×2; neighbours 2 Ge at 1.73 Å
O ×2; neighbours 2 Ge at 1.73 Å
O ×2; neighbours 2 Ge at 1.74–1.76 Å
O ×2; neighbours 2 Ge at 1.75 Å
O ×2; neighbours 1 Ge at 1.75 Å, 1 Bi at 2.04 Å
O ×2; neighbours 1 Ge at 1.72 Å, 1 Bi at 2.09 Å
O ×2; neighbours 1 Ge at 1.74 Å, 1 Bi at 2.06 Å
O ×2; neighbours 1 Ge at 1.71 Å, 1 Bi at 2.11 Å
O ×2; neighbours 1 Ge at 1.77 Å, 2 Bi at 2.06–2.70 Å
O ×2; neighbours 1 Ge at 1.76 Å, 2 Bi at 2.07–2.77 Å
O ×2; neighbours 1 Ge at 1.78 Å, 2 Bi at 2.21 Å
O ×2; neighbours 1 Ge at 1.76 Å, 2 Bi at 2.07–2.72 Å
Volume 127.0 Å³ per formula unit, formation energy -1.561 eV/atom

---

# Crystal structure

### Bi2GeO5
Space group Pnma (No. 62), 32 atoms in the conventional cell
Cell: a = 11.125 Å, b = 3.908 Å, c = 10.784 Å
Ge ×4 at 0.2890 0.7500 0.6416
Bi ×4 at 0.1433 0.2500 0.4554
Bi ×4 at 0.5676 0.2500 0.7090
O ×4 at 0.2655 0.2500 0.6270
O ×4 at 0.0613 0.2500 0.1870
O ×4 at 0.2568 0.2500 0.9827
O ×4 at 0.1807 0.7500 0.7628
O ×4 at 0.5117 0.2500 0.8943
Volume 117.2 Å³ per formula unit, formation energy -1.472 eV/atom